Relaxed crystal structures (computed, from a machine-learned potential, ±0.05 eV per atom)

### CeCu2SiGe
Space group I4mm (No. 107), 10 atoms in the conventional cell
Cell: a = 4.101 Å, c = 9.994 Å
Ce ×2; neighbours 5 Ge at 3.14–3.80 Å, 5 Si at 3.15–3.76 Å, 8 Cu at 3.20–3.26 Å, 4 Ce at 4.10 Å
Cu ×4; neighbours 2 Si at 2.39 Å, 2 Ge at 2.45 Å, 4 Cu at 2.90 Å, 4 Ce at 3.20–3.26 Å
Si ×2; neighbours 4 Cu at 2.39 Å, 1 Ge at 2.44 Å, 5 Ce at 3.15–3.76 Å
Ge ×2; neighbours 1 Si at 2.44 Å, 4 Cu at 2.45 Å, 5 Ce at 3.14–3.80 Å
Volume 84.1 Å³ per formula unit, formation energy −3.19 eV per formula unit

### K2CuCeI6
Space group Fm-3m (No. 225), 40 atoms in the conventional cell
Cell: a = 11.802 Å
K ×8; neighbours 12 I at 4.17 Å
Ce ×4; neighbours 6 I at 3.07 Å
Cu ×4; neighbours 6 I at 2.83 Å
I ×24; neighbours 1 Cu at 2.83 Å, 1 Ce at 3.07 Å, 4 K at 4.17 Å
Volume 410.9 Å³ per formula unit, formation energy −13.00 eV per formula unit

### CeCuIn
Space group P6_3/mmc (No. 194), 6 atoms in the conventional cell
Cell: a = 4.686 Å, c = 7.282 Å
Ce ×2; neighbours 6 Cu at 3.26 Å, 6 In at 3.26 Å, 8 Ce at 3.64–4.69 Å
In ×2; neighbours 3 Cu at 2.71 Å, 6 Ce at 3.26 Å
Cu ×2; neighbours 3 In at 2.71 Å, 6 Ce at 3.26 Å
Volume 69.3 Å³ per formula unit, formation energy −1.25 eV per formula unit